Relaxed crystal structures (computed, from a machine-learned potential, ±0.03 eV/atom)

### AlPO4
Space group C2 (No. 5), 192 atoms in the conventional cell
Cell: a = 31.170 Å, b = 8.339 Å, c = 14.814 Å, β = 118.11 °
Al ×4 at 0.7229 0.6561 0.6295; neighbours 4 O at 1.72–1.74 Å
Al ×4 at 0.7246 0.1581 0.8188; neighbours 4 O at 1.73 Å
Al ×4 at 0.8290 0.1567 0.7255; neighbours 4 O at 1.73 Å
Al ×4 at 0.8305 0.6548 0.9296; neighbours 4 O at 1.72–1.74 Å
Al ×4 at 0.9522 0.1578 0.5531; neighbours 4 O at 1.72–1.74 Å
Al ×4 at 0.9409 0.6572 0.3522; neighbours 4 O at 1.73–1.74 Å
Al ×4 at 0.8588 0.1573 0.1408; neighbours 4 O at 1.73 Å
Al ×4 at 0.8638 0.6561 0.5810; neighbours 4 O at 1.73 Å
P ×4 at 0.7218 0.0336 0.6257; neighbours 4 O at 1.51 Å
P ×4 at 0.7241 0.5311 0.8204; neighbours 4 O at 1.52 Å
P ×4 at 0.8309 0.5304 0.7302; neighbours 4 O at 1.52 Å
P ×4 at 0.8315 0.0313 0.9283; neighbours 4 O at 1.52 Å
P ×4 at 0.8628 0.0312 0.5779; neighbours 4 O at 1.52 Å
P ×4 at 0.8586 0.5293 0.1427; neighbours 4 O at 1.52 Å
P ×4 at 0.9416 0.0335 0.3486; neighbours 4 O at 1.52 Å
P ×4 at 0.9528 0.5336 0.5572; neighbours 4 O at 1.51 Å
O ×4 at 0.7665 0.1341 0.6485; neighbours 1 P at 1.52 Å, 1 Al at 1.74 Å
O ×4 at 0.7681 0.6355 0.8848; neighbours 1 P at 1.52 Å, 1 Al at 1.74 Å
O ×4 at 0.6997 0.0897 0.6930; neighbours 1 P at 1.53 Å, 1 Al at 1.74 Å
O ×4 at 0.6998 0.5898 0.7097; neighbours 1 P at 1.53 Å, 1 Al at 1.74 Å
O ×4 at 0.6844 0.0520 0.5144; neighbours 1 P at 1.51 Å, 1 Al at 1.73 Å
O ×4 at 0.6876 0.5400 0.8609; neighbours 1 P at 1.52 Å, 1 Al at 1.74 Å
O ×4 at 0.7370 0.8585 0.6479; neighbours 1 P at 1.52 Å, 1 Al at 1.73 Å
O ×4 at 0.7411 0.3583 0.8260; neighbours 1 P at 1.52 Å, 1 Al at 1.73 Å
O ×4 at 0.7763 0.5526 0.6625; neighbours 1 P at 1.53 Å, 1 Al at 1.73 Å
O ×4 at 0.7770 0.0492 0.8916; neighbours 1 P at 1.53 Å, 1 Al at 1.73 Å
O ×4 at 0.8587 0.6363 0.6921; neighbours 1 P at 1.52 Å, 1 Al at 1.73 Å
O ×4 at 0.8601 0.1256 0.0266; neighbours 1 P at 1.52 Å, 1 Al at 1.73 Å
O ×4 at 0.8437 0.3563 0.7249; neighbours 1 P at 1.52 Å, 1 Al at 1.73 Å
O ×4 at 0.8452 0.8556 0.9485; neighbours 1 P at 1.52 Å, 1 Al at 1.72 Å
O ×4 at 0.8446 0.0946 0.8484; neighbours 1 P at 1.52 Å, 1 Al at 1.73 Å
O ×4 at 0.8454 0.5753 0.8401; neighbours 1 P at 1.52 Å, 1 Al at 1.73 Å
O ×4 at 0.8605 0.0435 0.6779; neighbours 1 P at 1.52 Å, 1 Al at 1.73 Å
O ×4 at 0.8622 0.5540 0.0449; neighbours 1 P at 1.52 Å, 1 Al at 1.73 Å
O ×4 at 0.8200 0.1227 0.4956; neighbours 1 P at 1.52 Å, 1 Al at 1.72 Å
O ×4 at 0.8187 0.6379 0.1405; neighbours 1 P at 1.52 Å, 1 Al at 1.73 Å
O ×4 at 0.8603 0.8563 0.5468; neighbours 1 P at 1.52 Å, 1 Al at 1.73 Å
O ×4 at 0.8455 0.3561 0.1504; neighbours 1 P at 1.52 Å, 1 Al at 1.73 Å
O ×4 at 0.9101 0.1046 0.5920; neighbours 1 P at 1.52 Å, 1 Al at 1.72 Å
O ×4 at 0.9072 0.5699 0.2337; neighbours 1 P at 1.52 Å, 1 Al at 1.73 Å
O ×4 at 0.9293 0.1258 0.4224; neighbours 1 P at 1.53 Å, 1 Al at 1.74 Å
O ×4 at 0.9280 0.5643 0.4420; neighbours 1 P at 1.53 Å, 1 Al at 1.74 Å
O ×4 at 0.9959 0.0427 0.3830; neighbours 1 P at 1.52 Å, 1 Al at 1.73 Å
O ×4 at 0.9979 0.6380 0.6102; neighbours 1 P at 1.52 Å, 1 Al at 1.73 Å
O ×4 at 0.9142 0.1061 0.2427; neighbours 1 P at 1.52 Å, 1 Al at 1.73 Å
O ×4 at 0.9181 0.5742 0.5991; neighbours 1 P at 1.51 Å, 1 Al at 1.73 Å
O ×4 at 0.9269 0.8591 0.3459; neighbours 1 P at 1.52 Å, 1 Al at 1.73 Å
O ×4 at 0.9676 0.3583 0.5787; neighbours 1 P at 1.52 Å, 1 Al at 1.73 Å
Volume 106.1 Å³ per formula unit, formation energy -2.993 eV/atom

### Al2P3O13
Space group P2_1 (No. 4), 36 atoms in the conventional cell
Cell: a = 7.385 Å, b = 9.761 Å, c = 8.131 Å, β = 113.13 °
Al ×2 at 0.0799 0.3644 0.4284; neighbours 5 O at 1.77–1.89 Å
Al ×2 at 0.3596 0.6213 0.0113; neighbours 4 O at 1.70–1.76 Å
P ×2 at 0.0592 0.5589 0.6157; neighbours 4 O at 1.52–1.54 Å
P ×2 at 0.4196 0.4414 0.3240; neighbours 4 O at 1.48–1.63 Å
P ×2 at 0.6667 0.4057 0.1196; neighbours 4 O at 1.49–1.62 Å
O ×2 at 0.2831 0.3395 0.3468; neighbours 1 P at 1.48 Å, 1 Al at 1.88 Å
O ×2 at 0.4035 0.7958 0.0225; neighbours 1 P at 1.51 Å, 1 Al at 1.73 Å
O ×2 at 0.3297 0.5603 0.2017; neighbours 1 P at 1.50 Å, 1 Al at 1.75 Å
O ×2 at 0.4328 0.8652 0.7418; neighbours 2 P at 1.58–1.62 Å
O ×2 at 0.9460 0.4234 0.5722; neighbours 1 P at 1.53 Å, 1 Al at 1.89 Å
O ×2 at 0.8847 0.4053 0.2171; neighbours 1 P at 1.49 Å, 1 Al at 1.80 Å
O ×2 at 0.0661 0.1855 0.4589; neighbours 1 P at 1.52 Å, 1 Al at 1.77 Å
O ×2 at 0.5841 0.5428 0.0406; neighbours 1 P at 1.51 Å, 1 Al at 1.76 Å
O ×2 at 0.1683 0.5788 0.8185; neighbours 1 P at 1.54 Å, 1 Al at 1.70 Å
O ×2 at 0.2024 0.5298 0.5246; neighbours 1 P at 1.54 Å, 1 Al at 1.87 Å
O ×2 at 0.6135 0.4267 0.6467; neighbours 1 O at 1.34 Å
O ×2 at 0.9438 0.7737 0.0526
O ×2 at 0.5604 0.5155 0.5095; neighbours 1 O at 1.34 Å, 1 P at 1.63 Å
Volume 269.5 Å³ per formula unit, formation energy -2.155 eV/atom